Relaxed crystal structures (calculated, ±1.2 kcal/mol per atom)

### MnZn3
Space group P-6m2 (No. 187), 4 atoms in the conventional cell
Cell: a = 2.773 Å, c = 8.731 Å
Mn ×1 at 0.3333 0.6667 0.5000; neighbours 6 Zn at 2.69 Å, 6 Mn at 2.77 Å
Zn ×1 at 0.3333 0.6667 0.0000; neighbours 12 Zn at 2.73–2.77 Å
Zn ×2 at 0.0000 0.0000 0.7473; neighbours 3 Mn at 2.69 Å, 9 Zn at 2.73–2.77 Å
Volume 58.1 Å³ per formula unit, formation energy -1 kcal/mol

---

### MnZn
Space group Pm-3m (No. 221), 2 atoms in the conventional cell
Cell: a = 3.060 Å
Mn ×1 at 0.0000 0.0000 0.0000; neighbours 8 Zn at 2.65 Å, 6 Mn at 3.06 Å
Zn ×1 at 0.5000 0.5000 0.5000; neighbours 8 Mn at 2.65 Å
Volume 28.6 Å³ per formula unit, formation energy -2 kcal/mol

---

### ZrMn3
Space group P3m1 (No. 156), 12 atoms in the conventional cell
Cell: a = 4.944 Å, c = 8.142 Å
Zr ×1 at 0.0000 0.0000 0.5567; neighbours 15 Mn at 2.84–3.01 Å, 1 Zr at 3.08 Å
Zr ×1 at 0.0000 0.0000 0.9355; neighbours 12 Mn at 2.90–2.94 Å, 4 Zr at 3.06–3.08 Å
Zr ×1 at 0.3333 0.6667 0.0713; neighbours 13 Mn at 2.88–2.99 Å, 3 Zr at 3.06 Å
Mn ×1 at 0.6667 0.3333 0.4987; neighbours 9 Mn at 2.47–2.90 Å, 3 Zr at 2.89 Å
Mn ×1 at 0.6667 0.3333 0.9991; neighbours 6 Mn at 2.53 Å, 6 Zr at 2.90 Å
Mn ×3 at 0.3257 0.1629 0.2533; neighbours 8 Mn at 2.42–2.90 Å, 4 Zr at 2.84–2.94 Å
Mn ×3 at 0.0101 0.5051 0.7468; neighbours 7 Mn at 2.40–2.87 Å, 5 Zr at 2.91–2.98 Å
Mn ×1 at 0.3333 0.6667 0.4384; neighbours 12 Mn at 2.87–2.90 Å, 4 Zr at 2.99–3.01 Å
Volume 57.5 Å³ per formula unit, formation energy -14 kcal/mol

---

### ZrMn3
Space group P6_3/mmc (No. 194), 8 atoms in the conventional cell
Cell: a = 5.708 Å, c = 4.577 Å
Zr ×2 at 0.6667 0.3333 0.2500; neighbours 12 Mn at 2.86 Å, 6 Zr at 4.01 Å
Mn ×6 at 0.3185 0.1593 0.7500; neighbours 8 Mn at 2.73–2.98 Å, 4 Zr at 2.86 Å
Volume 64.6 Å³ per formula unit, formation energy 2 kcal/mol